## Reaction energies between solids at 0 K (calculated, from a machine-learned potential)

LaCl3 + 3 BaCl2 = Ba3LaCl9
Formation energies (kJ/mol): LaCl3 −1076; BaCl2 −865; Ba3LaCl9 −3641.
ΔE = 1×(−3641) − 1×(−1076) − 3×(−865) = 30 ± 9 kJ/mol

9 Tl2Te + Gd2Te3 = 2 GdTl9Te6
Formation energies (kJ/mol): Tl2Te −73; Gd2Te3 −791; GdTl9Te6 −760.
ΔE = 2×(−760) − 9×(−73) − 1×(−791) = −72 ± 90 kJ/mol

3 La2O3 + Al2O3 = 2 La3AlO6
Formation energies (kJ/mol): La2O3 −1791.9; Al2O3 −1684.9; La3AlO6 −3565.4.
ΔE = 2×(−3565.4) − 3×(−1791.9) − 1×(−1684.9) ≈ −70 ± 30 kJ/mol

Re2O7 + Ag2O = 2 AgReO4
Formation energies (kJ/mol): Re2O7 −1286.8; Ag2O −34.8; AgReO4 −749.2.
ΔE = 2×(−749.2) − 1×(−1286.8) − 1×(−34.8) ≈ −177 ± 19 kJ/mol

CaTe + Y2Te3 = CaY2Te4
Formation energies (kJ/mol): CaTe −365.5; Y2Te3 −811.8; CaY2Te4 −1168.2.
ΔE = 1×(−1168.2) − 1×(−365.5) − 1×(−811.8) ≈ 9 ± 20 kJ/mol

SiO2 + Y2O3 = Y2SiO5
Formation energies (kJ/mol): SiO2 −922; Y2O3 −1924; Y2SiO5 −2928.
ΔE = 1×(−2928) − 1×(−922) − 1×(−1924) = −82 ± 13 kJ/mol

LaI3 + 2 SrI2 ⟶ Sr2LaI7   39 ± 7 kJ/mol
SbCl3 + 2 AsCl5 ⟶ SbAs2Cl13   −109 ± 11 kJ/mol
3 Na2S + Ag2S ⟶ 2 Na3AgS2   −38 ± 30 kJ/mol
PdO + 2 SO3 ⟶ PdS2O7   −87 ± 20 kJ/mol
3 B2O3 + 2 Dy2O3 ⟶ Dy4B6O15   −327 ± 40 kJ/mol
CdO + SO2 ⟶ CdSO3   −102 ± 11 kJ/mol
11 Sr3N2 + 2 Ge3N4 ⟶ 3 Sr11Ge2N10   49 ± 130 kJ/mol
Ta2O5 + 3 Eu2O3 ⟶ 2 Eu3TaO7   −256 ± 40 kJ/mol
ThO2 + 2 V2O5 ⟶ ThV4O12   −11 ± 30 kJ/mol
TaCl5 + RbCl ⟶ RbTaCl6   −55 ± 6 kJ/mol

2 ThF4 + NaF ⟶ NaTh2F9
Formation energies (eV): ThF4 -21.92; NaF -5.97; NaTh2F9 -50.28.
ΔE = 1×(-50.28) − 2×(-21.92) − 1×(-5.97) = -0.47 ± 0.09 eV

Nb2O5 + H2O ⟶ 2 NbHO3
Formation energies (eV): Nb2O5 -19.887; H2O -3.349; NbHO3 -11.461.
ΔE = 2×(-11.461) − 1×(-19.887) − 1×(-3.349) ≈ 0.31 ± 0.3 eV

3 Lu2O3 + TeO3 ⟶ Lu6TeO12
Formation energies (eV): Lu2O3 -19.872; TeO3 -3.973; Lu6TeO12 -66.263.
ΔE = 1×(-66.263) − 3×(-19.872) − 1×(-3.973) ≈ -2.67 ± 0.6 eV